Relaxed crystal structures (calculated, from a machine-learned potential, ±3 kJ/mol per atom)

SbPO5
Space group C2/c (No. 15), 28 atoms in the conventional cell
Cell: a = 6.731 Å, b = 8.024 Å, c = 7.007 Å, β = 115.82 °
Sb ×4 at 0.0000 0.0000 0.0000
P ×4 at 0.5000 0.1676 0.7500
O ×8 at 0.3161 0.0572 0.5953
O ×4 at 0.5000 0.4090 0.2500
O ×8 at 0.4084 0.2771 0.8725
Volume 85.2 Å³ per formula unit, formation energy -1381 kJ/mol

SbPO4
Space group P2_1/m (No. 11), 12 atoms in the conventional cell
Cell: a = 4.718 Å, b = 6.746 Å, c = 5.080 Å, β = 94.89 °
Sb ×2 at 0.2951 0.2500 0.3222
P ×2 at 0.7766 0.2500 0.8913
O ×4 at 0.3230 0.5695 0.2687
O ×2 at 0.3296 0.7500 0.8272
O ×2 at 0.8955 0.7500 0.0514
Volume 80.5 Å³ per formula unit, formation energy -1232 kJ/mol

Relaxed crystal structures (±0.7 kcal/mol per atom)

SbP2O7
Space group P2_1/c (No. 14), 40 atoms in the conventional cell
Cell: a = 6.665 Å, b = 8.368 Å, c = 9.357 Å, β = 109.10 °
Sb ×4 at 0.6731 0.0862 0.1006; neighbours 5 O at 1.93–2.01 Å
P ×4 at 0.0353 0.7154 0.6041; neighbours 4 O at 1.51–1.56 Å
P ×4 at 0.3189 0.3108 0.1538; neighbours 4 O at 1.45–1.63 Å
O ×4 at 0.8959 0.2125 0.2386; neighbours 1 P at 1.52 Å, 1 Sb at 1.93 Å
O ×4 at 0.1062 0.3397 0.0091; neighbours 2 P at 1.56–1.63 Å
O ×4 at 0.4944 0.2214 0.5822; neighbours 1 P at 1.55 Å, 1 Sb at 1.98 Å
O ×4 at 0.3551 0.0169 0.7166; neighbours 1 P at 1.55 Å, 1 Sb at 1.98 Å
O ×4 at 0.7643 0.1843 0.9367; neighbours 1 P at 1.53 Å, 1 Sb at 2.00 Å
O ×4 at 0.9055 0.9324 0.1021; neighbours 1 P at 1.51 Å, 1 Sb at 2.01 Å
O ×4 at 0.7063 0.8161 0.7472; neighbours 1 P at 1.45 Å
Volume 123.3 Å³ per formula unit, formation energy -474 kcal/mol

SbPO4
Space group Pnma (No. 62), 24 atoms in the conventional cell
Cell: a = 9.371 Å, b = 6.706 Å, c = 5.094 Å
Sb ×4 at 0.3425 0.2500 0.1608; neighbours 4 O at 1.99–2.20 Å
P ×4 at 0.1119 0.2500 0.6963; neighbours 4 O at 1.52–1.55 Å
O ×8 at 0.1708 0.0670 0.5555; neighbours 1 P at 1.52 Å, 1 Sb at 2.20 Å
O ×4 at 0.1513 0.2500 0.9918; neighbours 1 P at 1.55 Å, 1 Sb at 1.99 Å
O ×4 at 0.4472 0.2500 0.8080; neighbours 1 P at 1.54 Å, 1 Sb at 2.05 Å
Volume 80.0 Å³ per formula unit, formation energy -293 kcal/mol

SbP4O12
Space group C2/c (No. 15), 68 atoms in the conventional cell
Cell: a = 15.481 Å, b = 7.009 Å, c = 9.022 Å, β = 124.12 °
Sb ×4 at 0.0000 0.8021 0.2500; neighbours 8 O at 2.12–2.45 Å
P ×8 at 0.3636 0.0314 0.3771; neighbours 4 O at 1.47–1.60 Å
P ×8 at 0.8579 0.8666 0.8129; neighbours 4 O at 1.48–1.58 Å
O ×8 at 0.3798 0.2023 0.2955; neighbours 1 P at 1.50 Å, 1 Sb at 2.23 Å
O ×8 at 0.1306 0.1191 0.0102; neighbours 1 P at 1.51 Å, 1 Sb at 2.14 Å
O ×8 at 0.2500 0.0506 0.3404; neighbours 2 P at 1.56–1.60 Å
O ×8 at 0.0576 0.9510 0.6965; neighbours 1 P at 1.48 Å, 1 Sb at 2.12 Å
O ×8 at 0.3478 0.8504 0.2574; neighbours 2 P at 1.58 Å
O ×8 at 0.0636 0.4896 0.9306; neighbours 1 P at 1.47 Å, 1 Sb at 2.45 Å
Volume 202.6 Å³ per formula unit, formation energy -836 kcal/mol

Ta3SbP6O24
Space group R3 (No. 146), 102 atoms in the conventional cell
Cell: a = 8.687 Å, c = 22.169 Å
Ta ×3 at 0.3333 0.6667 0.8060; neighbours 6 O at 1.94–1.96 Å
Ta ×3 at 0.6667 0.3333 0.6914; neighbours 6 O at 1.96 Å
Ta ×3 at 0.0000 0.0000 0.8596; neighbours 6 O at 1.93–1.99 Å
Sb ×3 at 0.6667 0.3333 0.9707; neighbours 6 O at 2.18–2.30 Å
P ×9 at 0.7161 0.0007 0.7500; neighbours 4 O at 1.50–1.55 Å
P ×9 at 0.0794 0.3876 0.9168; neighbours 4 O at 1.48–1.54 Å
O ×9 at 0.7780 0.9364 0.6978; neighbours 1 P at 1.50 Å, 1 Sb at 2.18 Å
O ×9 at 0.1876 0.4700 0.8593; neighbours 1 P at 1.53 Å, 1 Ta at 1.94 Å
O ×9 at 0.5414 0.7469 0.9716; neighbours 1 P at 1.54 Å, 1 Ta at 1.97 Å
O ×9 at 0.1947 0.1761 0.8072; neighbours 1 P at 1.54 Å, 1 Ta at 1.99 Å
O ×9 at 0.5749 0.5060 0.9215; neighbours 1 P at 1.48 Å, 1 Sb at 2.30 Å
O ×9 at 0.3522 0.4836 0.7605; neighbours 1 P at 1.55 Å, 1 Ta at 1.96 Å
O ×9 at 0.7315 0.1840 0.7391; neighbours 1 P at 1.55 Å, 1 Ta at 1.96 Å
O ×9 at 0.0173 0.1879 0.9111; neighbours 1 P at 1.54 Å, 1 Ta at 1.93 Å
Volume 482.9 Å³ per formula unit, formation energy -2046 kcal/mol
Same arrangement of atoms: CuV3P6O24, CrV3P6O24, Fe3SbP6O24, Nb3SbP6O24